Crystal structures (calculated, from a machine-learned potential, ±1.2 kcal/mol per atom)

### KTh2Te6
Space group Amm2 (No. 38), 18 atoms in the conventional cell
Cell: a = 6.112 Å, b = 4.360 Å, c = 23.552 Å
K ×2 at 0.0000 0.0000 0.4967; neighbours 8 Te at 3.54–3.64 Å, 1 Th at 4.26 Å, 2 K at 4.36 Å
Th ×2 at 0.0000 0.5000 0.1774; neighbours 8 Te at 3.16–3.26 Å, 1 K at 4.26 Å, 6 Th at 4.36–5.08 Å
Th ×2 at 0.5000 0.0000 0.3225; neighbours 8 Te at 3.16–3.26 Å, 6 Th at 4.36–5.08 Å
Te ×2 at 0.0000 0.0000 0.2748; neighbours 4 Th at 3.16–3.26 Å
Te ×2 at 0.5000 0.5000 0.2252; neighbours 4 Th at 3.16–3.26 Å
Te ×4 at 0.2512 0.0000 0.1019; neighbours 2 Te at 3.04–3.07 Å, 2 Th at 3.21 Å, 2 K at 3.64 Å
Te ×4 at 0.2519 0.5000 0.3977; neighbours 2 Te at 3.03–3.08 Å, 2 Th at 3.19 Å, 2 K at 3.54 Å
Volume 313.8 Å³ per formula unit, formation energy -262 kcal/mol

---

### LiCoSnO4
Space group Imma (No. 74), 28 atoms in the conventional cell
Cell: a = 5.851 Å, b = 6.211 Å, c = 8.077 Å
Li ×4 at 0.5000 0.0000 0.5000; neighbours 6 O at 2.05–2.18 Å
Co ×4 at 0.7500 0.2500 0.2500; neighbours 6 O at 1.92 Å
Sn ×4 at 0.5000 0.5000 0.0000; neighbours 6 O at 2.03–2.09 Å
O ×8 at 0.0000 0.5478 0.7491; neighbours 2 Co at 1.93 Å, 1 Sn at 2.03 Å, 1 Li at 2.05 Å
O ×8 at 0.7617 0.2500 0.4875; neighbours 1 Co at 1.92 Å, 2 Sn at 2.09 Å, 2 Li at 2.18 Å
Volume 73.4 Å³ per formula unit, formation energy -284 kcal/mol

---

### Fe10O11F9
Space group Amm2 (No. 38), 60 atoms in the conventional cell
Cell: a = 14.959 Å, b = 6.238 Å, c = 6.876 Å
Fe ×4 at 0.0942 0.5000 0.4879; neighbours 3 O at 1.87–1.89 Å, 3 F at 2.02–2.11 Å
Fe ×4 at 0.7029 0.5000 0.5011; neighbours 2 O at 1.88 Å, 4 F at 1.97–2.04 Å
Fe ×2 at 0.5000 0.5000 0.4991; neighbours 2 O at 1.87 Å, 4 F at 2.01 Å
Fe ×2 at 0.0000 0.5000 0.0278; neighbours 5 O at 1.93–1.98 Å, 1 F at 2.26 Å
Fe ×4 at 0.6005 0.5000 1.0000; neighbours 4 O at 1.95 Å, 2 F at 2.10 Å
Fe ×4 at 0.8012 0.5000 0.9962; neighbours 4 O at 1.89–1.95 Å, 2 F at 2.09–2.12 Å
O ×2 at 0.0000 0.5000 0.3081; neighbours 3 Fe at 1.87–1.93 Å
O ×8 at 0.1029 0.6981 0.0027; neighbours 3 Fe at 1.89–1.98 Å
O ×8 at 0.7007 0.6992 0.9986; neighbours 3 Fe at 1.88–1.95 Å
O ×4 at 0.5000 0.7007 0.9998; neighbours 3 Fe at 1.87–1.96 Å
F ×4 at 0.7992 0.5000 0.3043; neighbours 3 Fe at 1.98–2.12 Å
F ×4 at 0.6008 0.5000 0.3054; neighbours 3 Fe at 2.01–2.10 Å
F ×2 at 0.0000 0.5000 0.6990; neighbours 3 Fe at 2.02–2.26 Å
F ×4 at 0.6006 0.5000 0.6940; neighbours 3 Fe at 2.01–2.10 Å
F ×4 at 0.8008 0.5000 0.6923; neighbours 3 Fe at 1.97–2.11 Å
Volume 320.8 Å³ per formula unit, formation energy -1357 kcal/mol

---

### Li5V3P8O29
Space group Cc (No. 9), 180 atoms in the conventional cell
Cell: a = 16.603 Å, b = 9.592 Å, c = 14.084 Å, β = 91.58 °
Li ×4 at 0.5992 0.2776 0.0250; neighbours 3 O at 1.85–1.91 Å
Li ×4 at 0.8314 0.0456 0.5567; neighbours 4 O at 1.89–2.00 Å
Li ×4 at 0.1631 0.0420 0.9345; neighbours 4 O at 1.91–2.06 Å
Li ×4 at 0.4495 0.1438 0.5146; neighbours 3 O at 1.85–2.00 Å
Li ×4 at 0.4840 0.4670 0.5139; neighbours 5 O at 2.03–2.32 Å
V ×4 at 0.2173 0.2036 0.7657; neighbours 6 O at 1.81–2.02 Å
V ×4 at 0.7800 0.8066 0.2318; neighbours 6 O at 1.80–2.00 Å
V ×4 at 0.4973 0.0394 0.7447; neighbours 6 O at 1.78–1.93 Å
P ×4 at 0.5388 0.2527 0.3477; neighbours 4 O at 1.48–1.59 Å
P ×4 at 0.6101 0.2786 0.8210; neighbours 4 O at 1.49–1.60 Å
P ×4 at 0.6590 0.9682 0.6347; neighbours 4 O at 1.48–1.56 Å
P ×4 at 0.1558 0.0727 0.1512; neighbours 4 O at 1.48–1.60 Å
P ×4 at 0.8479 0.0877 0.3483; neighbours 4 O at 1.47–1.59 Å
P ×4 at 0.3879 0.2863 0.6727; neighbours 4 O at 1.48–1.60 Å
P ×4 at 0.3370 0.9611 0.8608; neighbours 4 O at 1.48–1.60 Å
P ×4 at 0.4591 0.2682 0.1586; neighbours 4 O at 1.48–1.61 Å
O ×4 at 0.5071 0.3355 0.0844; neighbours 1 P at 1.48 Å, 2 Li at 1.85–2.17 Å
O ×4 at 0.5371 0.1783 0.8221; neighbours 1 P at 1.55 Å, 1 V at 1.83 Å
O ×4 at 0.1175 0.9222 0.5553; neighbours 1 P at 1.48 Å, 2 Li at 1.91–2.32 Å
O ×4 at 0.6245 0.3110 0.3492; neighbours 1 P at 1.53 Å, 1 Li at 1.95 Å, 1 V at 1.97 Å
O ×4 at 0.5404 0.0947 0.3250; neighbours 1 P at 1.55 Å, 1 V at 1.84 Å
O ×4 at 0.5871 0.0570 0.6713; neighbours 1 P at 1.56 Å, 1 V at 1.85 Å
O ×4 at 0.6710 0.1404 0.2156; neighbours 1 P at 1.55 Å, 1 V at 1.81 Å
O ×4 at 0.6864 0.1969 0.8097; neighbours 1 P at 1.50 Å, 1 V at 1.93 Å
O ×4 at 0.6404 0.9001 0.5424; neighbours 1 P at 1.48 Å, 1 Li at 1.85 Å
O ×4 at 0.7791 0.1922 0.3559; neighbours 1 P at 1.53 Å, 1 V at 1.90 Å
O ×4 at 0.7325 0.0651 0.6331; neighbours 1 P at 1.54 Å, 1 Li at 2.00 Å, 1 V at 2.00 Å
O ×4 at 0.5946 0.6305 0.2272; neighbours 2 P at 1.60 Å
O ×4 at 0.6084 0.6295 0.4061; neighbours 1 P at 1.49 Å, 2 Li at 1.91 Å
O ×4 at 0.1715 0.0798 0.6809; neighbours 1 P at 1.54 Å, 1 V at 1.83 Å
O ×4 at 0.8151 0.0443 0.7983; neighbours 1 P at 1.54 Å, 1 V at 1.80 Å
O ×4 at 0.3961 0.6062 0.0979; neighbours 1 P at 1.48 Å, 2 Li at 1.89–2.03 Å
O ×4 at 0.2333 0.1569 0.1633; neighbours 1 P at 1.53 Å, 1 V at 1.89 Å
O ×4 at 0.2571 0.0379 0.8424; neighbours 1 P at 1.53 Å, 1 V at 2.02 Å, 1 Li at 2.06 Å
O ×4 at 0.3053 0.2222 0.6804; neighbours 1 P at 1.51 Å, 1 V at 1.93 Å
O ×4 at 0.8896 0.9411 0.9398; neighbours 1 P at 1.47 Å, 2 Li at 1.94–2.06 Å
O ×4 at 0.4102 0.3513 0.7749; neighbours 2 P at 1.59 Å
O ×4 at 0.3707 0.3121 0.1491; neighbours 1 P at 1.53 Å, 1 V at 1.93 Å, 1 Li at 1.98 Å
O ×4 at 0.3358 0.1815 0.3123; neighbours 1 P at 1.53 Å, 1 V at 1.88 Å
O ×4 at 0.3637 0.0449 0.4618; neighbours 1 P at 1.48 Å, 1 Li at 1.85 Å
O ×4 at 0.4037 0.0433 0.8030; neighbours 1 P at 1.60 Å, 1 V at 1.78 Å
O ×4 at 0.4515 0.1721 0.6557; neighbours 1 P at 1.54 Å, 1 V at 1.93 Å, 1 Li at 2.00 Å
O ×4 at 0.4916 0.3228 0.2604; neighbours 2 P at 1.59–1.61 Å
O ×4 at 0.4965 0.2830 0.4366; neighbours 1 P at 1.48 Å, 2 Li at 1.91–2.09 Å
O ×4 at 0.4648 0.1091 0.1636; neighbours 1 P at 1.53 Å, 1 V at 1.89 Å
Volume 560.5 Å³ per formula unit, formation energy -2578 kcal/mol

---

### Ba2Cu3LuO7
Space group Pmmm (No. 47), 13 atoms in the conventional cell
Cell: a = 3.785 Å, b = 3.847 Å, c = 11.589 Å
Ba ×2 at 0.0000 0.0000 0.6847; neighbours 10 O at 2.71–2.98 Å
Lu ×1 at 0.0000 0.0000 0.0000; neighbours 8 O at 2.34–2.36 Å
Cu ×2 at 0.5000 0.5000 0.8583; neighbours 5 O at 1.91–2.31 Å
Cu ×1 at 0.5000 0.5000 0.5000; neighbours 4 O at 1.85–1.92 Å
O ×1 at 0.5000 0.0000 0.5000; neighbours 2 Cu at 1.92 Å, 4 Ba at 2.86 Å
O ×2 at 0.5000 0.0000 0.8807; neighbours 2 Cu at 1.94 Å, 2 Lu at 2.34 Å, 2 Ba at 2.96 Å
O ×2 at 0.0000 0.5000 0.8813; neighbours 2 Cu at 1.91 Å, 2 Lu at 2.36 Å, 2 Ba at 2.98 Å
O ×2 at 0.5000 0.5000 0.6593; neighbours 2 Cu at 1.85–2.31 Å, 4 Ba at 2.71 Å
Volume 168.7 Å³ per formula unit, formation energy -628 kcal/mol

---

### Na2Mo2O5
Space group Cm (No. 8), 36 atoms in the conventional cell
Cell: a = 7.727 Å, b = 14.765 Å, c = 5.417 Å, β = 133.66 °
Na ×4 at 0.7857 0.3536 0.5364; neighbours 8 O at 2.23–2.96 Å
Na ×4 at 0.7028 0.1351 0.4460; neighbours 8 O at 2.42–2.94 Å
Mo ×4 at 0.7451 0.2483 0.9943; neighbours 6 O at 1.93–2.05 Å
Mo ×2 at 0.6326 0.5000 0.9638; neighbours 4 O at 1.86–2.07 Å, 1 Mo at 2.52 Å
Mo ×2 at 0.8626 0.0000 0.0707; neighbours 4 O at 1.88–2.08 Å, 1 Mo at 2.52 Å
O ×4 at 0.9956 0.2517 0.9969; neighbours 2 Mo at 1.93 Å, 4 Na at 2.35–2.77 Å
O ×4 at 0.4949 0.2649 0.4947; neighbours 2 Mo at 1.97 Å, 4 Na at 2.47–2.63 Å
O ×4 at 0.7744 0.3860 0.0650; neighbours 2 Mo at 1.87–2.05 Å, 3 Na at 2.42–2.96 Å
O ×4 at 0.7048 0.1124 0.9085; neighbours 2 Mo at 1.88–2.03 Å, 3 Na at 2.41–2.94 Å
O ×2 at 0.2022 0.0000 0.4075; neighbours 2 Mo at 1.90–2.07 Å, 2 Na at 2.23 Å
O ×2 at 0.3987 0.5000 0.4884; neighbours 2 Mo at 1.86–2.08 Å, 2 Na at 2.42 Å
Volume 111.8 Å³ per formula unit, formation energy -387 kcal/mol

---

### PmDy3
Space group P6_3/mmc (No. 194), 8 atoms in the conventional cell
Cell: a = 7.124 Å, c = 5.682 Å
Pm ×2 at 0.3333 0.6667 0.7500; neighbours 12 Dy at 3.51–3.56 Å
Dy ×6 at 0.1659 0.3319 0.2500; neighbours 8 Dy at 3.50–3.58 Å, 4 Pm at 3.51–3.56 Å
Volume 124.9 Å³ per formula unit, formation energy 1 kcal/mol

---

### BaSrDyNbO6
Space group P222 (No. 16), 40 atoms in the conventional cell
Cell: a = 8.309 Å, b = 8.352 Å, c = 8.352 Å
Ba ×1 at 0.5000 0.5000 0.5000; neighbours 12 O at 2.86–3.09 Å
Ba ×1 at 0.0000 0.0000 0.0000; neighbours 12 O at 2.85–3.03 Å
Ba ×1 at 0.5000 0.0000 0.5000; neighbours 12 O at 2.73–3.35 Å
Ba ×1 at 0.0000 0.5000 0.5000; neighbours 12 O at 2.71–3.17 Å
Sr ×1 at 0.0000 0.5000 0.0000; neighbours 12 O at 2.61–3.37 Å
Sr ×1 at 0.0000 0.0000 0.5000; neighbours 12 O at 2.54–3.31 Å
Sr ×1 at 0.5000 0.0000 0.0000; neighbours 12 O at 2.59–3.29 Å
Sr ×1 at 0.5000 0.5000 0.0000; neighbours 12 O at 2.56–3.19 Å
Dy ×4 at 0.2497 0.2492 0.2487; neighbours 6 O at 2.22–2.25 Å
Nb ×4 at 0.7515 0.7496 0.7540; neighbours 6 O at 1.97–2.00 Å
O ×4 at 0.7816 0.5143 0.7407; neighbours 1 Nb at 1.98 Å, 1 Dy at 2.23 Å, 2 Ba at 2.71–3.09 Å, 2 Sr at 2.83–3.19 Å
O ×4 at 0.7226 0.7603 0.5162; neighbours 1 Nb at 2.00 Å, 1 Dy at 2.25 Å, 3 Ba at 2.73–3.17 Å, 1 Sr at 3.06 Å
O ×4 at 0.5150 0.7173 0.7842; neighbours 1 Nb at 2.00 Å, 1 Dy at 2.24 Å, 2 Sr at 2.56–2.97 Å, 2 Ba at 2.99–3.35 Å
O ×4 at 0.7144 0.9847 0.7756; neighbours 1 Nb at 2.00 Å, 1 Dy at 2.24 Å, 2 Sr at 2.59–3.31 Å, 2 Ba at 2.91–3.03 Å
O ×4 at 0.7895 0.7314 0.9866; neighbours 1 Nb at 1.97 Å, 1 Dy at 2.22 Å, 3 Sr at 2.61–3.29 Å, 1 Ba at 2.85 Å
O ×4 at 0.9848 0.7888 0.7186; neighbours 1 Nb at 1.99 Å, 1 Dy at 2.24 Å, 2 Sr at 2.54–3.37 Å, 2 Ba at 2.94–3.03 Å
Volume 144.9 Å³ per formula unit, formation energy -788 kcal/mol

Crystal structures (±5 kJ/mol per atom)

### Eu2SeO2
Space group I4/mmm (No. 139), 10 atoms in the conventional cell
Cell: a = 3.847 Å, c = 12.167 Å
Eu ×4 at 0.0000 0.0000 0.3464; neighbours 4 O at 2.25 Å, 4 Se at 3.30 Å
Se ×2 at 0.5000 0.5000 0.5000; neighbours 8 Eu at 3.30 Å
O ×4 at 0.0000 0.5000 0.2500; neighbours 4 Eu at 2.25 Å
Volume 90.1 Å³ per formula unit, formation energy -1444 kJ/mol

### TbAu2Si2
Space group I4/mmm (No. 139), 10 atoms in the conventional cell
Cell: a = 4.215 Å, c = 10.123 Å
Tb ×2 at 0.5000 0.5000 0.5000; neighbours 8 Si at 3.19 Å, 8 Au at 3.29 Å, 4 Tb at 4.22 Å
Si ×4 at 0.0000 0.0000 0.3873; neighbours 1 Si at 2.28 Å, 4 Au at 2.52 Å, 4 Tb at 3.19 Å
Au ×4 at 0.5000 0.0000 0.2500; neighbours 4 Si at 2.52 Å, 4 Au at 2.98 Å, 4 Tb at 3.29 Å
Volume 89.9 Å³ per formula unit, formation energy -271 kJ/mol